Relaxed crystal structures (calculated, ±3 kJ/mol per atom)

Li10Co2Ni3Fe3O16
Space group P1 (No. 1), 34 atoms in the conventional cell
Cell: a = 5.799 Å, b = 5.809 Å, c = 9.507 Å, α = 89.71 °, β = 89.15 °, γ = 60.12 °
Li ×1 at 0.1727 0.2189 0.4525; neighbours 6 O at 1.91–2.36 Å
Li ×1 at 0.5965 0.2098 0.4467; neighbours 6 O at 1.90–2.27 Å
Li ×1 at 0.3104 0.3541 0.2189; neighbours 6 O at 2.05–2.21 Å
Li ×1 at 0.1809 0.6255 0.4485; neighbours 6 O at 1.89–2.32 Å
Li ×1 at 0.7989 0.8198 0.9431; neighbours 6 O at 1.90–2.32 Å
Li ×1 at 0.8068 0.4122 0.9484; neighbours 6 O at 1.91–2.47 Å
Li ×1 at 0.6531 0.6782 0.7187; neighbours 6 O at 2.02–2.23 Å
Li ×1 at 0.3843 0.8127 0.9499; neighbours 6 O at 1.91–2.34 Å
Li ×1 at 0.9902 0.0125 0.0109; neighbours 4 O at 1.84–1.88 Å
Li ×1 at 0.9852 0.0108 0.5158; neighbours 4 O at 1.83–1.86 Å
Fe ×1 at 0.8110 0.3570 0.2151; neighbours 6 O at 1.98–2.07 Å
Fe ×1 at 0.8093 0.8487 0.2156; neighbours 6 O at 1.98–2.08 Å
Fe ×1 at 0.6475 0.1805 0.7163; neighbours 6 O at 1.99–2.07 Å
Co ×1 at 0.6463 0.6785 0.4714; neighbours 6 O at 1.95–1.99 Å
Co ×1 at 0.3206 0.3504 0.9690; neighbours 6 O at 1.93–2.02 Å
Ni ×1 at 0.1583 0.1791 0.7147; neighbours 6 O at 2.02–2.13 Å
Ni ×1 at 0.1642 0.6683 0.7124; neighbours 6 O at 1.89–2.18 Å
Ni ×1 at 0.3204 0.8485 0.2134; neighbours 6 O at 2.03–2.13 Å
O ×1 at 0.9946 0.9879 0.8182; neighbours 4 Li at 1.84–2.47 Å, 2 Ni at 1.90–2.03 Å, 1 Fe at 2.01 Å
O ×1 at 0.9720 0.0212 0.3238; neighbours 4 Li at 1.83–2.36 Å, 2 Fe at 1.98 Å, 1 Ni at 2.03 Å
O ×1 at 0.4768 0.0393 0.8468; neighbours 3 Li at 1.90–2.19 Å, 1 Co at 1.95 Å, 1 Fe at 1.99 Å, 1 Ni at 2.05 Å
O ×1 at 0.6456 0.1848 0.0915; neighbours 4 Li at 1.88–2.38 Å, 1 Co at 2.02 Å, 2 Fe at 2.07 Å
O ×1 at 0.4909 0.4924 0.8465; neighbours 3 Li at 1.91–2.12 Å, 1 Co at 1.94 Å, 1 Fe at 2.00 Å, 1 Ni at 2.10 Å
O ×1 at 0.3183 0.3592 0.5995; neighbours 2 Ni at 1.89–2.02 Å, 3 Li at 1.97–2.02 Å, 1 Fe at 2.01 Å
O ×1 at 0.1435 0.1956 0.0851; neighbours 4 Li at 1.84–2.33 Å, 1 Co at 1.99 Å, 1 Fe at 2.07 Å, 1 Ni at 2.13 Å
O ×1 at 0.0281 0.5052 0.8403; neighbours 3 Li at 1.90–2.23 Å, 2 Ni at 1.93–2.04 Å, 1 Co at 1.93 Å
O ×1 at 0.8126 0.3507 0.5877; neighbours 4 Li at 1.84–2.26 Å, 1 Co at 1.99 Å, 1 Fe at 2.07 Å, 1 Ni at 2.13 Å
O ×1 at 0.1493 0.6774 0.0879; neighbours 4 Li at 1.84–2.28 Å, 1 Co at 2.00 Å, 1 Fe at 2.08 Å, 1 Ni at 2.10 Å
O ×1 at 0.9572 0.5297 0.3438; neighbours 3 Li at 1.91–2.12 Å, 1 Co at 1.97 Å, 2 Fe at 2.02 Å
O ×1 at 0.4976 0.5262 0.3442; neighbours 3 Li at 1.89–2.17 Å, 1 Co at 1.95 Å, 1 Fe at 1.99 Å, 1 Ni at 2.05 Å
O ×1 at 0.6597 0.6802 0.0944; neighbours 3 Li at 1.93–2.00 Å, 2 Fe at 1.98 Å, 1 Ni at 2.03 Å
O ×1 at 0.8034 0.8482 0.5883; neighbours 4 Li at 1.86–2.31 Å, 1 Co at 1.99 Å, 1 Fe at 2.07 Å, 1 Ni at 2.18 Å
O ×1 at 0.4942 0.9897 0.3477; neighbours 3 Li at 1.91–2.21 Å, 1 Co at 1.96 Å, 1 Fe at 2.01 Å, 1 Ni at 2.05 Å
O ×1 at 0.3198 0.8338 0.5898; neighbours 4 Li at 1.83–2.35 Å, 1 Co at 1.98 Å, 2 Ni at 1.98–2.10 Å
Volume 277.7 Å³ per formula unit, formation energy -5640 kJ/mol

Li4Co3Ni2Fe3O16
Space group Cm (No. 8), 56 atoms in the conventional cell
Cell: a = 9.651 Å, b = 5.612 Å, c = 9.260 Å, β = 90.60 °
Li ×2 at 0.3330 0.0000 0.8959; neighbours 4 O at 1.87–1.96 Å
Li ×2 at 0.9962 0.0000 0.9974; neighbours 4 O at 1.74–1.86 Å
Li ×2 at 0.0006 0.0000 0.4967; neighbours 4 O at 1.72–1.87 Å
Li ×2 at 0.6656 0.0000 0.3942; neighbours 4 O at 1.87–1.95 Å
Fe ×2 at 0.1674 0.0000 0.2133; neighbours 6 O at 1.85–1.89 Å
Fe ×4 at 0.5865 0.2447 0.7131; neighbours 6 O at 1.85–1.90 Å
Co ×4 at 0.4128 0.2464 0.2143; neighbours 6 O at 1.87–1.91 Å
Co ×2 at 0.8316 0.0000 0.7129; neighbours 6 O at 1.88–1.92 Å
Ni ×2 at 0.3357 0.0000 0.4856; neighbours 6 O at 1.99 Å
Ni ×2 at 0.6677 0.0000 0.9897; neighbours 6 O at 1.95–2.06 Å
O ×4 at 0.4234 0.2562 0.6034; neighbours 1 Li at 1.85 Å, 1 Fe at 1.87 Å, 1 Co at 1.92 Å, 1 Ni at 1.99 Å
O ×2 at 0.4805 0.0000 0.3321; neighbours 1 Li at 1.87 Å, 2 Co at 1.87 Å, 1 Ni at 2.00 Å
O ×2 at 0.3289 0.0000 0.1073; neighbours 1 Fe at 1.85 Å, 2 Co at 1.88 Å, 1 Li at 1.96 Å
O ×2 at 0.9998 0.0000 0.3105; neighbours 1 Li at 1.72 Å, 1 Fe at 1.86 Å, 2 Co at 1.87 Å
O ×2 at 0.0035 0.0000 0.8100; neighbours 1 Li at 1.74 Å, 2 Fe at 1.87 Å, 1 Co at 1.88 Å
O ×4 at 0.2570 0.2210 0.3361; neighbours 1 Li at 1.88 Å, 1 Fe at 1.89 Å, 1 Co at 1.89 Å, 1 Ni at 2.00 Å
O ×2 at 0.8378 0.0000 0.1055; neighbours 1 Li at 1.84 Å, 2 Co at 1.88 Å, 1 Ni at 1.95 Å
O ×2 at 0.1645 0.0000 0.6055; neighbours 1 Li at 1.87 Å, 2 Fe at 1.90 Å, 1 Ni at 2.00 Å
O ×4 at 0.7415 0.2239 0.8324; neighbours 1 Fe at 1.85 Å, 1 Li at 1.87 Å, 1 Co at 1.89 Å, 1 Ni at 2.06 Å
O ×2 at 0.6658 0.0000 0.6045; neighbours 2 Fe at 1.87 Å, 1 Co at 1.88 Å, 1 Li at 1.95 Å
O ×4 at 0.5806 0.2600 0.1063; neighbours 1 Li at 1.86 Å, 1 Fe at 1.87 Å, 1 Co at 1.91 Å, 1 Ni at 2.01 Å
O ×2 at 0.5182 0.0000 0.8351; neighbours 1 Li at 1.88 Å, 2 Fe at 1.90 Å, 1 Ni at 2.02 Å
Volume 250.7 Å³ per formula unit, formation energy -3945 kJ/mol

Li10Co3Ni3Fe2O16
Space group P1 (No. 1), 34 atoms in the conventional cell
Cell: a = 5.737 Å, b = 5.800 Å, c = 9.440 Å, α = 91.06 °, β = 90.24 °, γ = 119.55 °
Li ×1 at 0.3826 0.1876 0.9503; neighbours 6 O at 1.88–2.30 Å
Li ×1 at 0.1964 0.3764 0.4509; neighbours 6 O at 1.88–2.26 Å
Li ×1 at 0.7991 0.1780 0.9543; neighbours 6 O at 1.92–2.32 Å
Li ×1 at 0.6676 0.3212 0.7360; neighbours 6 O at 2.02–2.27 Å
Li ×1 at 0.0133 0.0059 0.5240; neighbours 4 O at 1.79–1.85 Å
Li ×1 at 0.1903 0.7915 0.4479; neighbours 6 O at 1.90–2.42 Å
Li ×1 at 0.3326 0.6508 0.2337; neighbours 6 O at 2.02–2.17 Å
Li ×1 at 0.7993 0.5870 0.9583; neighbours 5 O at 1.91–2.32 Å
Li ×1 at 0.6165 0.8007 0.4501; neighbours 6 O at 1.92–2.34 Å
Li ×1 at 0.0044 0.9895 0.0215; neighbours 4 O at 1.80–1.86 Å
Fe ×1 at 0.3395 0.6706 0.9769; neighbours 6 O at 1.99–2.19 Å
Fe ×1 at 0.6803 0.3366 0.4784; neighbours 6 O at 2.01–2.07 Å
Co ×1 at 0.1768 0.3372 0.7205; neighbours 6 O at 1.93–1.98 Å
Co ×1 at 0.3414 0.1627 0.2206; neighbours 6 O at 1.93–1.98 Å
Co ×1 at 0.8359 0.1622 0.2195; neighbours 6 O at 1.92–1.98 Å
Ni ×1 at 0.8362 0.6588 0.2208; neighbours 6 O at 2.03–2.09 Å
Ni ×1 at 0.1749 0.8291 0.7187; neighbours 6 O at 1.90–2.14 Å
Ni ×1 at 0.6730 0.8294 0.7206; neighbours 6 O at 2.02–2.10 Å
O ×1 at 0.0311 0.0134 0.8251; neighbours 3 Li at 1.86–2.32 Å, 2 Ni at 1.92–2.03 Å, 1 Co at 1.93 Å
O ×1 at 0.0146 0.0135 0.3283; neighbours 4 Li at 1.85–2.31 Å, 2 Co at 1.94 Å, 1 Ni at 2.04 Å
O ×1 at 0.3466 0.1836 0.5992; neighbours 4 Li at 1.80–2.42 Å, 1 Co at 1.97 Å, 1 Fe at 2.03 Å, 1 Ni at 2.14 Å
O ×1 at 0.1653 0.3160 0.1069; neighbours 4 Li at 1.82–2.32 Å, 2 Co at 1.97 Å, 1 Fe at 2.19 Å
O ×1 at 0.0172 0.4885 0.8459; neighbours 3 Li at 1.93–2.02 Å, 1 Co at 1.94 Å, 1 Fe at 2.02 Å, 1 Ni at 2.12 Å
O ×1 at 0.5168 0.0173 0.3371; neighbours 2 Co at 1.95 Å, 3 Li at 1.95–2.07 Å, 1 Fe at 2.07 Å
O ×1 at 0.4892 0.4987 0.8446; neighbours 3 Li at 1.90–2.04 Å, 1 Co at 1.94 Å, 1 Fe at 2.02 Å, 1 Ni at 2.06 Å
O ×1 at 0.3227 0.6545 0.6100; neighbours 2 Ni at 1.90–2.02 Å, 1 Co at 1.93 Å, 3 Li at 2.03–2.12 Å
O ×1 at 0.5058 0.4773 0.3429; neighbours 3 Li at 1.88–2.02 Å, 1 Co at 1.94 Å, 1 Ni at 2.03 Å, 1 Fe at 2.03 Å
O ×1 at 0.8492 0.1730 0.6000; neighbours 4 Li at 1.79–2.34 Å, 1 Co at 1.98 Å, 1 Fe at 2.02 Å, 1 Ni at 2.10 Å
O ×1 at 0.6608 0.3103 0.1087; neighbours 2 Co at 1.93 Å, 3 Li at 1.98–2.03 Å, 1 Ni at 2.03 Å
O ×1 at 0.1777 0.8360 0.1000; neighbours 4 Li at 1.80–2.32 Å, 1 Co at 1.98 Å, 1 Fe at 1.99 Å, 1 Ni at 2.07 Å
O ×1 at 0.4806 0.9738 0.8418; neighbours 3 Li at 1.88–2.04 Å, 2 Ni at 1.90–2.03 Å, 1 Fe at 2.01 Å
O ×1 at 0.9858 0.4727 0.3405; neighbours 3 Li at 1.88–2.02 Å, 1 Co at 1.92 Å, 1 Fe at 2.02 Å, 1 Ni at 2.03 Å
O ×1 at 0.8617 0.6760 0.5936; neighbours 4 Li at 1.81–2.31 Å, 2 Ni at 1.94–2.08 Å, 1 Fe at 2.01 Å
O ×1 at 0.6746 0.8400 0.0953; neighbours 4 Li at 1.80–2.30 Å, 1 Co at 1.98 Å, 1 Fe at 2.00 Å, 1 Ni at 2.09 Å
Volume 273.2 Å³ per formula unit, formation energy -5590 kJ/mol


Relaxed crystal structure (±0.03 eV/atom)

### Li4CoFe5O12
Space group P1 (No. 1), 22 atoms in the conventional cell
Cell: a = 4.973 Å, b = 4.974 Å, c = 9.854 Å, α = 85.18 °, β = 80.27 °, γ = 61.21 °
Li ×1 at 0.1812 0.4476 0.7508; neighbours 6 O at 2.08–2.21 Å
Li ×1 at 0.3578 0.7608 0.2460; neighbours 6 O at 2.02–2.31 Å
Li ×1 at 0.8480 0.1129 0.7458; neighbours 6 O at 2.02–2.24 Å
Li ×1 at 0.6983 0.1197 0.2542; neighbours 6 O at 2.03–2.26 Å
Fe ×1 at 0.9410 0.7837 0.4996; neighbours 6 O at 1.86–2.08 Å
Fe ×1 at 0.0910 0.4368 0.0281; neighbours 6 O at 1.91–2.16 Å
Fe ×1 at 0.4431 0.7834 0.9756; neighbours 6 O at 1.86–2.16 Å
Fe ×1 at 0.2817 0.1237 0.4985; neighbours 6 O at 1.98–2.05 Å
Fe ×1 at 0.6081 0.4530 0.5001; neighbours 6 O at 1.95–2.08 Å
Co ×1 at 0.7718 0.1135 0.9981; neighbours 6 O at 1.90–1.93 Å
O ×1 at 0.0797 0.8019 0.0975; neighbours 1 Co at 1.92 Å, 2 Fe at 1.96 Å, 2 Li at 2.11–2.24 Å
O ×1 at 0.1134 0.1382 0.8895; neighbours 1 Co at 1.90 Å, 2 Fe at 1.99–2.05 Å, 2 Li at 2.08–2.14 Å
O ×1 at 0.3311 0.4464 0.3831; neighbours 3 Fe at 1.95–2.08 Å, 2 Li at 2.02–2.07 Å
O ×1 at 0.9847 0.0880 0.3908; neighbours 3 Fe at 1.86–2.08 Å, 2 Li at 2.06–2.17 Å
O ×1 at 0.2091 0.7901 0.6080; neighbours 3 Fe at 1.86–2.06 Å, 2 Li at 2.10–2.16 Å
O ×1 at 0.5643 0.1351 0.6154; neighbours 3 Fe at 1.95–2.08 Å, 2 Li at 2.02–2.11 Å
O ×1 at 0.9141 0.4611 0.6049; neighbours 3 Fe at 1.88–2.00 Å, 2 Li at 2.09–2.24 Å
O ×1 at 0.4304 0.0727 0.1020; neighbours 1 Co at 1.92 Å, 2 Fe at 1.95–1.98 Å, 2 Li at 2.13–2.26 Å
O ×1 at 0.7177 0.4312 0.1118; neighbours 1 Co at 1.90 Å, 2 Fe at 1.91–2.16 Å, 2 Li at 2.03–2.09 Å
O ×1 at 0.4809 0.4360 0.8957; neighbours 2 Fe at 1.87–2.15 Å, 1 Co at 1.92 Å, 2 Li at 2.18–2.21 Å
O ×1 at 0.8081 0.7848 0.8927; neighbours 2 Fe at 1.86–2.16 Å, 1 Co at 1.93 Å, 2 Li at 2.15–2.17 Å
O ×1 at 0.6565 0.7918 0.3931; neighbours 3 Fe at 1.88–2.00 Å, 2 Li at 2.11–2.31 Å
Volume 210.6 Å³ per formula unit, formation energy -1.686 eV/atom